Relaxed crystal structures (calculated, from a machine-learned potential, ±3 kJ/mol per atom)

### CoSeO3
Space group C2/c (No. 15), 160 atoms in the conventional cell
Cell: a = 15.574 Å, b = 9.909 Å, c = 14.889 Å, β = 110.46 °
Co ×8 at 0.7391 0.3715 0.9057; neighbours 6 O at 2.02–2.35 Å
Co ×8 at 0.2327 0.6429 0.4177; neighbours 6 O at 2.03–2.24 Å
Co ×8 at 0.7254 0.4018 0.2402; neighbours 6 O at 2.02–2.24 Å
Co ×8 at 0.0682 0.8822 0.0328; neighbours 6 O at 2.05–2.15 Å
Se ×8 at 0.8761 0.3620 0.1020; neighbours 3 O at 1.70–1.72 Å
Se ×8 at 0.0841 0.8813 0.3639; neighbours 3 O at 1.69 Å
Se ×8 at 0.8856 0.1754 0.3493; neighbours 3 O at 1.66–1.77 Å
Se ×8 at 0.0949 0.6149 0.1826; neighbours 3 O at 1.67–1.71 Å
O ×8 at 0.8453 0.2327 0.0196; neighbours 1 Se at 1.72 Å, 3 Co at 2.11–2.35 Å
O ×8 at 0.8077 0.4781 0.0263; neighbours 1 Se at 1.70 Å, 2 Co at 2.03 Å
O ×8 at 0.8091 0.3087 0.1641; neighbours 1 Se at 1.70 Å, 2 Co at 2.07–2.21 Å
O ×8 at 0.1689 0.8044 0.4531; neighbours 1 Se at 1.69 Å, 2 Co at 2.05–2.06 Å
O ×8 at 0.5318 0.4827 0.4211; neighbours 1 Se at 1.70 Å, 2 Co at 2.05–2.15 Å
O ×8 at 0.6455 0.4932 0.3240; neighbours 1 Se at 1.70 Å, 2 Co at 2.04–2.24 Å
O ×8 at 0.9622 0.2359 0.4498; neighbours 1 Se at 1.66 Å, 1 Co at 2.05 Å
O ×8 at 0.7893 0.2651 0.3419; neighbours 1 Se at 1.71 Å, 2 Co at 2.02–2.05 Å
O ×8 at 0.3390 0.5271 0.3805; neighbours 1 Se at 1.77 Å, 3 Co at 2.12–2.24 Å
O ×8 at 0.1121 0.6021 0.2993; neighbours 1 Se at 1.67 Å, 1 Co at 2.12 Å
O ×8 at 0.1123 0.7816 0.1652; neighbours 1 Se at 1.71 Å, 2 Co at 2.10 Å
O ×8 at 0.1963 0.5539 0.1797; neighbours 1 Se at 1.71 Å, 2 Co at 2.02–2.04 Å
Volume 67.3 Å³ per formula unit, formation energy -544 kJ/mol

---

### Sr2CoSe3O9
Space group P-1 (No. 2), 30 atoms in the conventional cell
Cell: a = 7.292 Å, b = 7.589 Å, c = 8.672 Å, α = 103.21 °, β = 105.43 °, γ = 95.42 °
Sr ×2 at 0.6249 0.4839 0.8051; neighbours 8 O at 2.52–2.91 Å
Sr ×2 at 0.7534 0.9111 0.6094; neighbours 8 O at 2.49–2.87 Å
Co ×2 at 0.0959 0.3352 0.7552; neighbours 6 O at 2.04–2.25 Å
Se ×2 at 0.2332 0.6364 0.5873; neighbours 3 O at 1.68–1.72 Å
Se ×2 at 0.9028 0.2096 0.0442; neighbours 3 O at 1.67–1.70 Å
Se ×2 at 0.3666 0.0826 0.7967; neighbours 3 O at 1.69 Å
O ×2 at 0.1744 0.6359 0.3852; neighbours 1 Se at 1.69 Å, 1 Co at 2.08 Å, 1 Sr at 2.56 Å
O ×2 at 0.2299 0.4100 0.5881; neighbours 1 Se at 1.72 Å, 1 Co at 2.10 Å, 2 Sr at 2.67–2.91 Å
O ×2 at 0.4730 0.7065 0.6487; neighbours 1 Se at 1.68 Å, 2 Sr at 2.55–2.59 Å
O ×2 at 0.0629 0.8208 0.1441; neighbours 1 Se at 1.68 Å, 1 Co at 2.06 Å, 1 Sr at 2.54 Å
O ×2 at 0.1673 0.5812 0.9309; neighbours 1 Se at 1.70 Å, 1 Co at 2.04 Å, 1 Sr at 2.57 Å
O ×2 at 0.8731 0.7496 0.8273; neighbours 1 Se at 1.67 Å, 2 Sr at 2.49–2.52 Å
O ×2 at 0.4873 0.8747 0.3173; neighbours 1 Se at 1.69 Å, 3 Sr at 2.61–2.69 Å
O ×2 at 0.8517 0.9498 0.3488; neighbours 1 Se at 1.70 Å, 1 Co at 2.25 Å, 2 Sr at 2.61–2.87 Å
O ×2 at 0.3674 0.3007 0.9044; neighbours 1 Se at 1.70 Å, 1 Co at 2.13 Å, 2 Sr at 2.65 Å
Volume 222.1 Å³ per formula unit, formation energy -2648 kJ/mol